# Crystal structures of Na2LiNi3O6 (computed, machine-learned potential, ±8 kJ/mol)

1) P-1, 111.7 Å³ per formula unit, energy above the lowest 0.0 kJ/mol; a = 2.972 Å, b = 6.105 Å, c = 6.599 Å, α = 106.3 °, β = 101.8 °, γ = 92.9 °
   Na (0.679, 0.831, 0.831): 6 O at 2.24–2.31 Å
   Li (0.000, 0.500, 0.500): 6 O at 2.04–2.45 Å
   Ni (0.000, 0.000, 0.500): 6 O at 1.88–2.15 Å
   Ni (0.686, 0.336, 0.832): 6 O at 1.88–2.12 Å
   O (0.168, 0.559, 0.855): 3 Ni at 1.88–2.11 Å, 1 Li at 2.21 Å, 2 Na at 2.25–2.28 Å
   O (0.798, 0.892, 0.196): 3 Ni at 1.88–2.12 Å, 3 Na at 2.28–2.31 Å
   O (0.411, 0.765, 0.474): 3 Ni at 1.89–2.15 Å, 2 Li at 2.04–2.45 Å, 1 Na at 2.24 Å

2) P-1, 111.7 Å³ per formula unit, energy above the lowest 2.4 kJ/mol; a = 2.973 Å, b = 6.094 Å, c = 6.620 Å, α = 72.2 °, β = 78.1 °, γ = 86.4 °
   Na (0.666, 0.831, 0.669): 6 O at 2.23–2.31 Å
   Li (0.000, 0.500, 0.000): 6 O at 2.21 Å
   Ni (0.000, 0.000, 0.000): 6 O at 1.88–2.19 Å
   Ni (0.669, 0.336, 0.668): 6 O at 1.88–2.14 Å
   O (0.203, 0.560, 0.644): 3 Ni at 1.88–2.11 Å, 1 Li at 2.23 Å, 2 Na at 2.24–2.28 Å
   O (0.872, 0.893, 0.304): 3 Ni at 1.88–2.14 Å, 3 Na at 2.27–2.31 Å
   O (0.455, 0.760, 0.026): 3 Ni at 1.89–2.19 Å, 2 Li at 2.21 Å, 1 Na at 2.23 Å